## Crystal structures (computed, from a machine-learned potential, ±0.03 eV per atom)

Li8Mn5Fe3B8O24
Space group P1 (No. 1), 48 atoms in the conventional cell
Cell: a = 5.861 Å, b = 9.508 Å, c = 9.617 Å, α = 65.39 °, β = 80.21 °, γ = 79.33 °
Li ×1 at 0.0455 0.4674 0.8125
Li ×1 at 0.0454 0.9663 0.3104
Li ×1 at 0.4545 0.0327 0.1892
Li ×1 at 0.5420 0.4657 0.3110
Li ×1 at 0.4574 0.5344 0.6912
Li ×1 at 0.5443 0.9653 0.8125
Li ×1 at 0.9557 0.0344 0.6871
Li ×1 at 0.9548 0.5341 0.1880
Mn ×1 at 0.3212 0.2939 0.6234
Mn ×1 at 0.8179 0.2949 0.1250
Mn ×1 at 0.6822 0.2027 0.8759
Mn ×1 at 0.6811 0.7051 0.3744
Mn ×1 at 0.8184 0.7959 0.6252
Fe ×1 at 0.1776 0.2087 0.3713
Fe ×1 at 0.3231 0.7893 0.1264
Fe ×1 at 0.1758 0.7112 0.8740
B ×1 at 0.3321 0.3692 0.0397
B ×1 at 0.1701 0.1299 0.9621
B ×1 at 0.1669 0.6338 0.4607
B ×1 at 0.3327 0.8681 0.5401
B ×1 at 0.6651 0.1326 0.4598
B ×1 at 0.8342 0.3665 0.5373
B ×1 at 0.8373 0.8661 0.0382
B ×1 at 0.6629 0.6335 0.9619
O ×1 at 0.1770 0.0115 0.1048
O ×1 at 0.0146 0.2433 0.5646
O ×1 at 0.0173 0.7421 0.0673
O ×1 at 0.1570 0.3647 0.1580
O ×1 at 0.1772 0.5170 0.6043
O ×1 at 0.5109 0.2456 0.0667
O ×1 at 0.1578 0.8634 0.6585
O ×1 at 0.3467 0.1335 0.8458
O ×1 at 0.3414 0.6367 0.3427
O ×1 at 0.4844 0.2554 0.4290
O ×1 at 0.3220 0.4883 0.8978
O ×1 at 0.3223 0.9865 0.3978
O ×1 at 0.6716 0.0181 0.6055
O ×1 at 0.6709 0.5170 0.1060
O ×1 at 0.5124 0.7453 0.5669
O ×1 at 0.6598 0.3660 0.6539
O ×1 at 0.6604 0.8667 0.1528
O ×1 at 0.8434 0.1319 0.3460
O ×1 at 0.4822 0.7569 0.9342
O ×1 at 0.8256 0.4831 0.3935
O ×1 at 0.8390 0.6341 0.8466
O ×1 at 0.9903 0.2537 0.9336
O ×1 at 0.9867 0.7560 0.4327
O ×1 at 0.8314 0.9815 0.8934
Volume 476.2 Å³ per formula unit, formation energy −114.90 eV per formula unit

---

Li4MnFe3B4O12
Space group P1 (No. 1), 24 atoms in the conventional cell
Cell: a = 5.140 Å, b = 5.151 Å, c = 10.088 Å, α = 90.75 °, β = 90.52 °, γ = 119.88 °
Li ×1 at 0.3467 0.3249 0.3349
Li ×1 at 0.3233 0.3433 0.8337
Li ×1 at 0.6649 0.6535 0.5871
Li ×1 at 0.6537 0.6643 0.0848
Mn ×1 at 0.9952 0.3304 0.1162
Fe ×1 at 0.9989 0.6821 0.8654
Fe ×1 at 0.6800 0.9948 0.3683
Fe ×1 at 0.3269 0.0011 0.6151
B ×1 at 0.6614 0.9995 0.8711
B ×1 at 0.9945 0.3306 0.6238
B ×1 at 0.0012 0.6627 0.3752
B ×1 at 0.3338 0.9976 0.1246
O ×1 at 0.7446 0.0645 0.5848
O ×1 at 0.9317 0.2561 0.8999
O ×1 at 0.4141 0.0208 0.8329
O ×1 at 0.9720 0.5821 0.6526
O ×1 at 0.3617 0.2751 0.1390
O ×1 at 0.2702 0.3490 0.6364
O ×1 at 0.7238 0.6390 0.3892
O ×1 at 0.6373 0.7225 0.8851
O ×1 at 0.0221 0.4156 0.3367
O ×1 at 0.5776 0.9613 0.1554
O ×1 at 0.0662 0.7545 0.0816
O ×1 at 0.2578 0.9341 0.4026
Volume 231.6 Å³ per formula unit, formation energy −55.41 eV per formula unit

---

Li6Mn5FeB6O18
Space group P1 (No. 1), 72 atoms in the conventional cell
Cell: a = 8.122 Å, b = 8.123 Å, c = 12.473 Å, α = 89.97 °, β = 89.92 °, γ = 60.07 °
Li: neighbours 4 O at 1.92–1.98 Å
Mn: neighbours 5 O at 2.06–2.16 Å
Fe: neighbours 5 O at 2.00–2.14 Å
B: neighbours 3 O at 1.38 Å
O: neighbours 1 B at 1.38 Å, 1 to 2 Li at 1.92–1.98 Å, 0 to 2 Mn at 2.06–2.16 Å, 0 to 1 Fe at 2.00–2.14 Å
Volume 356.6 Å³ per formula unit, formation energy −88.17 eV per formula unit

---

## Crystal structures (±0.03 eV/atom)

### Li8Mn3Fe5B8O24
Space group P1 (No. 1), 48 atoms in the conventional cell
Cell: a = 5.160 Å, b = 5.847 Å, c = 15.855 Å, α = 80.89 °, β = 88.99 °, γ = 89.17 °
Li ×1 at 0.8425 0.0662 0.3893
Li ×1 at 0.1546 0.4265 0.1150
Li ×1 at 0.6567 0.1855 0.8590
Li ×1 at 0.3459 0.3210 0.6356
Li ×1 at 0.6539 0.6834 0.3626
Li ×1 at 0.3441 0.8109 0.1424
Li ×1 at 0.8445 0.5699 0.8869
Li ×1 at 0.1558 0.9375 0.6080
Mn ×1 at 0.6713 0.2764 0.0409
Mn ×1 at 0.1729 0.0311 0.7889
Mn ×1 at 0.3284 0.7195 0.9612
Fe ×1 at 0.3375 0.2217 0.4575
Fe ×1 at 0.1592 0.5274 0.2927
Fe ×1 at 0.8394 0.4714 0.7072
Fe ×1 at 0.6624 0.7820 0.5420
Fe ×1 at 0.8354 0.9670 0.2103
B ×1 at 0.3261 0.0379 0.2974
B ×1 at 0.8283 0.2928 0.5454
B ×1 at 0.6704 0.4573 0.2065
B ×1 at 0.1716 0.2147 0.9531
B ×1 at 0.8287 0.7825 0.0494
B ×1 at 0.3303 0.5391 0.7946
B ×1 at 0.1710 0.7118 0.4532
B ×1 at 0.6734 0.9645 0.7008
O ×1 at 0.5873 0.0141 0.3089
O ×1 at 0.1770 0.1688 0.3466
O ×1 at 0.7038 0.1760 0.4885
O ×1 at 0.2854 0.3326 0.0115
O ×1 at 0.7889 0.0821 0.7587
O ×1 at 0.8202 0.3257 0.1582
O ×1 at 0.3265 0.0826 0.9062
O ×1 at 0.0895 0.2684 0.5565
O ×1 at 0.4093 0.4810 0.1945
O ×1 at 0.9111 0.2348 0.9382
O ×1 at 0.6803 0.4235 0.5949
O ×1 at 0.2079 0.4214 0.7373
O ×1 at 0.7924 0.5766 0.2633
O ×1 at 0.3187 0.5800 0.4039
O ×1 at 0.0893 0.7628 0.0636
O ×1 at 0.5913 0.5171 0.8064
O ×1 at 0.9096 0.7361 0.4424
O ×1 at 0.6752 0.9139 0.0973
O ×1 at 0.1797 0.6692 0.8433
O ×1 at 0.2029 0.9218 0.2401
O ×1 at 0.7141 0.6663 0.9907
O ×1 at 0.2969 0.8290 0.5096
O ×1 at 0.8260 0.8316 0.6531
O ×1 at 0.4126 0.9863 0.6865
Volume 472.3 Å³ per formula unit, formation energy -2.334 eV/atom

---

### Li4MnFe3B4O12
Space group P1 (No. 1), 48 atoms in the conventional cell
Cell: a = 5.157 Å, b = 8.910 Å, c = 10.086 Å, α = 88.86 °, β = 89.20 °, γ = 89.88 °
Li ×1 at 0.1504 0.1731 0.6642
Li ×1 at 0.1835 0.1630 0.1669
Li ×1 at 0.3209 0.3333 0.4143
Li ×1 at 0.3389 0.3262 0.9148
Li ×1 at 0.6522 0.6721 0.6650
Li ×1 at 0.6829 0.6610 0.1654
Li ×1 at 0.8206 0.8326 0.4149
Li ×1 at 0.8373 0.8251 0.9150
Mn ×1 at 0.3312 0.9968 0.8815
Mn ×1 at 0.6764 0.0001 0.1353
Fe ×1 at 0.1825 0.4980 0.1336
Fe ×1 at 0.1540 0.8383 0.6315
Fe ×1 at 0.3378 0.6632 0.3838
Fe ×1 at 0.6577 0.3419 0.6340
Fe ×1 at 0.8379 0.1662 0.3857
Fe ×1 at 0.8285 0.5012 0.8847
B ×1 at 0.1683 0.8286 0.1268
B ×1 at 0.1635 0.5001 0.6258
B ×1 at 0.3323 0.9975 0.3783
B ×1 at 0.3267 0.6628 0.8748
B ×1 at 0.6737 0.3332 0.1282
B ×1 at 0.6610 0.0009 0.6253
B ×1 at 0.8329 0.4985 0.3765
B ×1 at 0.8317 0.1682 0.8750
O ×1 at 0.0953 0.4867 0.3474
O ×1 at 0.0953 0.1801 0.8605
O ×1 at 0.1748 0.7868 0.8442
O ×1 at 0.1912 0.8720 0.4160
O ×1 at 0.2133 0.1352 0.3648
O ×1 at 0.2121 0.5300 0.9163
O ×1 at 0.2780 0.3615 0.6115
O ×1 at 0.2848 0.9661 0.0980
O ×1 at 0.3068 0.6284 0.5976
O ×1 at 0.3174 0.7070 0.1659
O ×1 at 0.4086 0.3192 0.1153
O ×1 at 0.4031 0.0107 0.6628
O ×1 at 0.5952 0.9864 0.3500
O ×1 at 0.5922 0.6740 0.8620
O ×1 at 0.6775 0.2921 0.8463
O ×1 at 0.6908 0.3737 0.4154
O ×1 at 0.7144 0.6365 0.3639
O ×1 at 0.7196 0.0337 0.9160
O ×1 at 0.7919 0.4690 0.0973
O ×1 at 0.7769 0.8621 0.6130
O ×1 at 0.8031 0.1295 0.5973
O ×1 at 0.8218 0.2119 0.1681
O ×1 at 0.9060 0.8141 0.1120
O ×1 at 0.9062 0.5111 0.6645
Volume 231.6 Å³ per formula unit, formation energy -2.308 eV/atom

---

### Li6MnFe5B6O18
Space group Pm (No. 6), 72 atoms in the conventional cell
Cell: a = 8.070 Å, b = 12.356 Å, c = 8.080 Å, β = 119.96 °
Li ×2 at 0.7178 0.8733 0.7007
Li ×2 at 0.7177 0.3750 0.7010
Li ×2 at 0.9832 0.8740 0.2825
Li ×2 at 0.9833 0.6246 0.2822
Li ×2 at 0.2985 0.6245 0.0164
Li ×2 at 0.2998 0.8737 0.0158
Mn ×1 at 0.6282 0.0000 0.9882
Mn ×1 at 0.3604 0.0000 0.3726
Fe ×1 at 0.6263 0.5000 0.9903
Fe ×2 at 0.6278 0.7487 0.9911
Fe ×1 at 0.3634 0.5000 0.3731
Fe ×2 at 0.3630 0.7490 0.3722
Fe ×1 at 0.0084 0.5000 0.6369
Fe ×1 at 0.0087 0.0000 0.6393
Fe ×2 at 0.0102 0.7497 0.6351
B ×1 at 0.0028 0.0000 0.9996
B ×2 at 0.0001 0.7495 0.9996
B ×1 at 0.9997 0.5000 0.0002
B ×2 at 0.6678 0.1273 0.3348
B ×2 at 0.6664 0.6245 0.3333
B ×2 at 0.3315 0.8732 0.6664
B ×2 at 0.3331 0.6246 0.6667
O ×2 at 0.8909 0.7494 0.8032
O ×1 at 0.8863 0.0000 0.8030
O ×1 at 0.8899 0.5000 0.8034
O ×2 at 0.8644 0.1250 0.4421
O ×2 at 0.8630 0.6249 0.4407
O ×1 at 0.9226 0.0000 0.1156
O ×1 at 0.9125 0.5000 0.1098
O ×2 at 0.9128 0.2505 0.1094
O ×2 at 0.5605 0.1278 0.4238
O ×2 at 0.5591 0.3758 0.4224
O ×2 at 0.5789 0.1276 0.1387
O ×2 at 0.5774 0.3757 0.1370
O ×2 at 0.5281 0.8728 0.7804
O ×2 at 0.5294 0.3754 0.7828
O ×1 at 0.1986 0.0000 0.0789
O ×2 at 0.1972 0.7495 0.0874
O ×1 at 0.1966 0.5000 0.0871
O ×2 at 0.2166 0.8746 0.7478
O ×2 at 0.2167 0.6247 0.7468
O ×2 at 0.2530 0.6247 0.4705
O ×2 at 0.2500 0.8729 0.4703
Volume 349.0 Å³ per formula unit, formation energy -2.284 eV/atom

---

### Li8MnFe7B8O24
Space group P1 (No. 1), 48 atoms in the conventional cell
Cell: a = 5.142 Å, b = 8.922 Å, c = 10.058 Å, α = 88.85 °, β = 89.41 °, γ = 89.96 °
Li ×1 at 0.1522 0.1718 0.6655
Li ×1 at 0.1822 0.1625 0.1646
Li ×1 at 0.3215 0.3319 0.4147
Li ×1 at 0.3387 0.3267 0.9126
Li ×1 at 0.6523 0.6714 0.6655
Li ×1 at 0.6835 0.6622 0.1651
Li ×1 at 0.8202 0.8332 0.4144
Li ×1 at 0.8388 0.8268 0.9139
Mn ×1 at 0.3283 0.6643 0.3839
Fe ×1 at 0.1822 0.4971 0.1316
Fe ×1 at 0.1583 0.8415 0.6348
Fe ×1 at 0.3283 0.0009 0.8850
Fe ×1 at 0.6576 0.3397 0.6334
Fe ×1 at 0.6820 0.9995 0.1337
Fe ×1 at 0.8381 0.1652 0.3843
Fe ×1 at 0.8263 0.5003 0.8844
B ×1 at 0.1690 0.8316 0.1257
B ×1 at 0.1616 0.4998 0.6288
B ×1 at 0.3332 0.0001 0.3768
B ×1 at 0.3297 0.6655 0.8763
B ×1 at 0.6697 0.3315 0.1259
B ×1 at 0.6633 0.0001 0.6269
B ×1 at 0.8339 0.4963 0.3747
B ×1 at 0.8299 0.1649 0.8761
O ×1 at 0.0963 0.4799 0.3446
O ×1 at 0.0963 0.1744 0.8634
O ×1 at 0.1814 0.7914 0.8477
O ×1 at 0.1899 0.8769 0.4175
O ×1 at 0.2153 0.1378 0.3624
O ×1 at 0.2125 0.5322 0.9150
O ×1 at 0.2770 0.3615 0.6146
O ×1 at 0.2907 0.9672 0.0980
O ×1 at 0.3035 0.6284 0.6004
O ×1 at 0.3137 0.7078 0.1635
O ×1 at 0.4043 0.3191 0.1115
O ×1 at 0.4054 0.0112 0.6655
O ×1 at 0.5959 0.9872 0.3475
O ×1 at 0.5962 0.6748 0.8638
O ×1 at 0.6815 0.2906 0.8472
O ×1 at 0.6896 0.3727 0.4157
O ×1 at 0.7220 0.6353 0.3622
O ×1 at 0.7132 0.0318 0.9153
O ×1 at 0.7903 0.4672 0.0975
O ×1 at 0.7771 0.8612 0.6139
O ×1 at 0.8061 0.1283 0.5979
O ×1 at 0.8142 0.2080 0.1646
O ×1 at 0.9033 0.8201 0.1127
O ×1 at 0.9034 0.5098 0.6664
Volume 461.3 Å³ per formula unit, formation energy -2.279 eV/atom